## Relaxed crystal structures (calculated, ±0.05 eV per atom)

### TaOs3
Space group P-6m2 (No. 187), 4 atoms in the conventional cell
Cell: a = 2.761 Å, c = 8.997 Å
Ta ×1 at 0.0000 0.0000 0.0000; neighbours 6 Ta at 2.76 Å, 6 Os at 2.86 Å
Os ×1 at 0.0000 0.0000 0.5000; neighbours 12 Os at 2.65–2.76 Å
Os ×2 at 0.6667 0.3333 0.2645; neighbours 9 Os at 2.65–2.76 Å, 3 Ta at 2.86 Å
Volume 59.4 Å³ per formula unit, formation energy 0.09 eV per formula unit
Same arrangement of atoms: Re3Rh, TbZr3, MoRe3, Co3Rh

---

### Li7V3P8O29
Space group Cc (No. 9), 188 atoms in the conventional cell
Cell: a = 16.730 Å, b = 9.646 Å, c = 13.704 Å, β = 90.35 °
Li ×4 at 0.0480 0.2725 0.4396; neighbours 4 O at 1.89–2.11 Å
Li ×4 at 0.1706 0.4994 0.6169; neighbours 4 O at 1.84–2.12 Å
Li ×4 at 0.1124 0.1933 0.9427; neighbours 4 O at 1.89–2.30 Å
Li ×4 at 0.3449 0.5772 0.9397; neighbours 4 O at 1.88–2.21 Å
Li ×4 at 0.1768 0.0660 0.5536; neighbours 5 O at 1.93–2.43 Å
Li ×4 at 0.3982 0.3170 0.0593; neighbours 4 O at 1.87–2.41 Å
Li ×4 at 0.4549 0.2209 0.5596; neighbours 4 O at 1.91–2.06 Å
V ×4 at 0.2207 0.2158 0.7590; neighbours 6 O at 1.78–2.01 Å
V ×4 at 0.2867 0.2827 0.2484; neighbours 6 O at 1.86–2.01 Å
V ×4 at 0.5037 0.0695 0.7507; neighbours 6 O at 1.89–2.07 Å
P ×4 at 0.0530 0.7248 0.1583; neighbours 4 O at 1.49–1.60 Å
P ×4 at 0.1176 0.7979 0.6582; neighbours 4 O at 1.49–1.59 Å
P ×4 at 0.1721 0.5020 0.8755; neighbours 4 O at 1.49–1.57 Å
P ×4 at 0.1643 0.0746 0.3449; neighbours 4 O at 1.49–1.60 Å
P ×4 at 0.3417 0.5742 0.1580; neighbours 4 O at 1.49–1.58 Å
P ×4 at 0.3893 0.3053 0.8467; neighbours 4 O at 1.49–1.60 Å
P ×4 at 0.3301 0.0018 0.6295; neighbours 4 O at 1.48–1.59 Å
P ×4 at 0.4595 0.2226 0.3404; neighbours 4 O at 1.49–1.60 Å
O ×4 at 0.5038 0.2524 0.4329; neighbours 1 P at 1.49 Å, 2 Li at 1.89–1.95 Å
O ×4 at 0.0416 0.7125 0.6554; neighbours 1 P at 1.52 Å, 1 Li at 1.95 Å, 1 V at 2.01 Å
O ×4 at 0.1260 0.8691 0.9342; neighbours 1 P at 1.49 Å, 2 Li at 1.89–1.94 Å
O ×4 at 0.1330 0.8004 0.1588; neighbours 1 P at 1.53 Å, 1 V at 2.01 Å, 1 Li at 2.07 Å
O ×4 at 0.0670 0.5701 0.1735; neighbours 1 P at 1.53 Å, 1 V at 2.02 Å, 1 Li at 2.02 Å
O ×4 at 0.0975 0.5821 0.8426; neighbours 1 P at 1.53 Å, 1 V at 2.01 Å, 1 Li at 2.11 Å
O ×4 at 0.1666 0.6500 0.3356; neighbours 1 P at 1.57 Å, 1 V at 1.90 Å, 1 Li at 2.30 Å
O ×4 at 0.1885 0.6984 0.6749; neighbours 1 P at 1.54 Å, 1 V at 1.93 Å, 1 Li at 2.10 Å
O ×4 at 0.1824 0.5009 0.9836; neighbours 1 P at 1.49 Å, 1 Li at 1.84 Å
O ×4 at 0.2583 0.6342 0.1777; neighbours 1 P at 1.54 Å, 1 V at 1.93 Å, 1 Li at 2.12 Å
O ×4 at 0.2482 0.5704 0.8288; neighbours 1 P at 1.57 Å, 1 V at 1.91 Å, 1 Li at 2.21 Å
O ×4 at 0.1097 0.1066 0.2518; neighbours 2 P at 1.59 Å
O ×4 at 0.1284 0.1144 0.0701; neighbours 1 P at 1.49 Å, 2 Li at 1.92 Å
O ×4 at 0.1692 0.0829 0.8489; neighbours 1 P at 1.52 Å, 1 Li at 1.92 Å, 1 V at 1.98 Å
O ×4 at 0.3351 0.5833 0.6534; neighbours 1 P at 1.52 Å, 1 Li at 1.93 Å, 1 V at 2.01 Å
O ×4 at 0.3906 0.6008 0.4330; neighbours 1 P at 1.49 Å, 2 Li at 1.88–1.91 Å
O ×4 at 0.2454 0.1410 0.3251; neighbours 1 P at 1.53 Å, 1 V at 1.86 Å
O ×4 at 0.2645 0.0740 0.6955; neighbours 1 P at 1.59 Å, 1 V at 1.78 Å, 1 Li at 2.43 Å
O ×4 at 0.3114 0.2254 0.8404; neighbours 1 P at 1.52 Å, 1 V at 1.88 Å
O ×4 at 0.3785 0.3669 0.5688; neighbours 1 P at 1.49 Å, 2 Li at 1.91–1.93 Å
O ×4 at 0.3969 0.3956 0.7493; neighbours 2 P at 1.58–1.60 Å
O ×4 at 0.3792 0.2979 0.3375; neighbours 1 P at 1.53 Å, 1 Li at 1.94 Å, 1 V at 1.97 Å
O ×4 at 0.3334 0.1539 0.1657; neighbours 1 P at 1.58 Å, 1 V at 1.86 Å, 1 Li at 2.41 Å
O ×4 at 0.2993 0.9873 0.0286; neighbours 1 P at 1.48 Å, 1 Li at 2.14 Å
O ×4 at 0.4102 0.0702 0.6511; neighbours 1 P at 1.52 Å, 1 Li at 2.06 Å, 1 V at 2.07 Å
O ×4 at 0.4618 0.2115 0.8441; neighbours 1 P at 1.51 Å, 1 Li at 1.95 Å, 1 V at 2.00 Å
O ×4 at 0.0080 0.7865 0.2511; neighbours 2 P at 1.60 Å
O ×4 at 0.5040 0.2552 0.0695; neighbours 1 P at 1.49 Å, 2 Li at 1.87–1.95 Å
O ×4 at 0.4481 0.0701 0.3197; neighbours 1 P at 1.51 Å, 1 V at 1.89 Å
Volume 552.9 Å³ per formula unit, formation energy -121.15 eV per formula unit

---

### PrN2
Space group Cm (No. 8), 18 atoms in the conventional cell
Cell: a = 12.209 Å, b = 4.788 Å, c = 6.039 Å, β = 117.28 °
Pr ×2 at 0.8655 0.5000 0.0717; neighbours 8 N at 2.21–2.75 Å
Pr ×2 at 0.6746 0.5000 0.4514; neighbours 7 N at 2.25–2.68 Å
Pr ×2 at 0.5846 0.0000 0.8199; neighbours 6 N at 2.31–2.63 Å
N ×2 at 0.6584 0.5000 0.8162; neighbours 4 Pr at 2.28–2.56 Å
N ×2 at 0.6106 0.0000 0.2421; neighbours 1 N at 1.25 Å, 4 Pr at 2.42–2.68 Å
N ×2 at 0.8188 0.0000 0.1469; neighbours 1 N at 1.18 Å, 3 Pr at 2.55–2.63 Å
N ×2 at 0.8777 0.5000 0.7172; neighbours 3 Pr at 2.21–2.31 Å
N ×2 at 0.6046 0.0000 0.4428; neighbours 1 N at 1.25 Å, 4 Pr at 2.40–2.75 Å
N ×2 at 0.9276 0.0000 0.2477; neighbours 1 N at 1.18 Å, 3 Pr at 2.59–2.68 Å
Volume 52.3 Å³ per formula unit, formation energy -1.71 eV per formula unit

---

### Mn4C15S4O15
Space group P2_1/c (No. 14), 152 atoms in the conventional cell
Cell: a = 9.206 Å, b = 15.161 Å, c = 17.869 Å, β = 96.12 °
Mn ×4 at 0.2289 0.6127 0.8828; neighbours 5 C at 1.84–1.89 Å, 1 S at 2.37 Å
Mn ×4 at 0.0435 0.5559 0.2589; neighbours 3 C at 1.80 Å, 3 S at 2.30–2.35 Å
Mn ×4 at 0.7298 0.5295 0.3936; neighbours 4 C at 1.82–1.87 Å, 2 S at 2.33 Å
Mn ×4 at 0.2988 0.1449 0.3103; neighbours 3 C at 1.80–1.82 Å, 3 S at 2.32–2.37 Å
C ×4 at 0.5541 0.8815 0.6186; neighbours 1 O at 1.15 Å, 1 Mn at 1.80 Å
C ×4 at 0.2149 0.2043 0.3827; neighbours 1 O at 1.15 Å, 1 Mn at 1.82 Å
C ×4 at 0.1125 0.0548 0.7750; neighbours 1 O at 1.15 Å, 1 Mn at 1.81 Å
C ×4 at 0.5670 0.0303 0.9146; neighbours 1 O at 1.14 Å, 1 Mn at 1.82 Å
C ×4 at 0.7705 0.0265 0.5418; neighbours 1 O at 1.13 Å, 1 Mn at 1.88 Å
C ×4 at 0.4325 0.5990 0.8819; neighbours 1 O at 1.13 Å, 1 Mn at 1.89 Å
C ×4 at 0.3984 0.2601 0.7816; neighbours 1 O at 1.15 Å, 1 Mn at 1.81 Å
C ×4 at 0.7734 0.3157 0.2030; neighbours 1 O at 1.13 Å, 1 Mn at 1.88 Å
C ×4 at 0.3569 0.1405 0.0992; neighbours 1 O at 1.14 Å, 1 Mn at 1.87 Å
C ×4 at 0.2179 0.9072 0.8023; neighbours 1 O at 1.15 Å, 1 Mn at 1.80 Å
C ×4 at 0.2628 0.7061 0.9485; neighbours 1 O at 1.14 Å, 1 Mn at 1.84 Å
C ×4 at 0.0273 0.8712 0.3865; neighbours 1 O at 1.13 Å, 1 Mn at 1.88 Å
C ×4 at 0.2002 0.0367 0.0075; neighbours 1 O at 1.14 Å, 1 Mn at 1.82 Å
C ×4 at 0.8998 0.0757 0.3335; neighbours 1 O at 1.15 Å, 1 Mn at 1.81 Å
C ×4 at 0.8277 0.0779 0.8878; neighbours 1 O at 1.14 Å, 1 Mn at 1.87 Å
S ×4 at 0.3570 0.4734 0.7340; neighbours 1 S at 2.09 Å, 2 Mn at 2.34 Å
S ×4 at 0.1846 0.0084 0.2993; neighbours 1 S at 2.09 Å, 3 Mn at 2.32–2.37 Å
S ×4 at 0.9075 0.8153 0.7737; neighbours 1 S at 2.07 Å, 2 Mn at 2.35–2.37 Å
S ×4 at 0.0578 0.3996 0.6348; neighbours 1 S at 2.07 Å, 2 Mn at 2.30–2.33 Å
O ×4 at 0.8462 0.9586 0.0543; neighbours 1 C at 1.14 Å
O ×4 at 0.5939 0.7916 0.9076; neighbours 1 C at 1.14 Å
O ×4 at 0.3316 0.6120 0.3309; neighbours 1 C at 1.15 Å
O ×4 at 0.8650 0.4067 0.8916; neighbours 1 C at 1.15 Å
O ×4 at 0.7725 0.5301 0.0005; neighbours 1 C at 1.13 Å
O ×4 at 0.5552 0.9072 0.3831; neighbours 1 C at 1.13 Å
O ×4 at 0.1126 0.6436 0.6115; neighbours 1 C at 1.14 Å
O ×4 at 0.1665 0.2600 0.9310; neighbours 1 C at 1.15 Å
O ×4 at 0.5319 0.5704 0.5714; neighbours 1 C at 1.14 Å
O ×4 at 0.1591 0.3758 0.2873; neighbours 1 C at 1.15 Å
O ×4 at 0.7717 0.2749 0.2560; neighbours 1 C at 1.13 Å
O ×4 at 0.2836 0.7644 0.9882; neighbours 1 C at 1.14 Å
O ×4 at 0.5377 0.6999 0.7361; neighbours 1 C at 1.15 Å
O ×4 at 0.5367 0.1051 0.4296; neighbours 1 C at 1.15 Å
O ×4 at 0.0927 0.3601 0.1077; neighbours 1 C at 1.13 Å
Volume 620.0 Å³ per formula unit, formation energy -29.17 eV per formula unit